## Crystal structures (computed, ±0.03 eV/atom)

V2S2O11
Space group P2_1/c (No. 14), 60 atoms in the conventional cell
Cell: a = 9.865 Å, b = 8.889 Å, c = 9.450 Å, β = 104.58 °
V ×4 at 0.6645 0.8725 0.3563; neighbours 6 O at 1.57–2.37 Å
V ×4 at 0.8254 0.1252 0.6181; neighbours 6 O at 1.57–2.29 Å
S ×4 at 0.8952 0.0741 0.2864; neighbours 4 O at 1.44–1.49 Å
S ×4 at 0.5307 0.2176 0.4289; neighbours 4 O at 1.44–1.48 Å
O ×4 at 0.5067 0.0726 0.3583; neighbours 1 S at 1.44 Å, 1 V at 2.37 Å
O ×4 at 0.6823 0.2470 0.4883; neighbours 1 S at 1.48 Å, 1 V at 1.95 Å
O ×4 at 0.4641 0.2320 0.5521; neighbours 1 S at 1.48 Å, 1 V at 1.94 Å
O ×4 at 0.4792 0.3437 0.3284; neighbours 1 S at 1.47 Å, 1 V at 1.97 Å
O ×4 at 0.9277 0.1491 0.4265; neighbours 1 S at 1.44 Å, 1 V at 2.29 Å
O ×4 at 0.7570 0.3932 0.2496; neighbours 1 V at 1.57 Å
O ×4 at 0.7607 0.7658 0.8484; neighbours 1 V at 1.57 Å
O ×4 at 0.7602 0.5422 0.0210; neighbours 2 V at 1.77 Å
O ×4 at 0.9118 0.3254 0.6679; neighbours 1 S at 1.47 Å, 1 V at 1.98 Å
O ×4 at 0.9871 0.5563 0.7846; neighbours 1 S at 1.47 Å, 1 V at 1.95 Å
O ×4 at 0.7482 0.4825 0.7456; neighbours 1 S at 1.49 Å, 1 V at 1.97 Å
Volume 200.5 Å³ per formula unit, formation energy −1.859 eV/atom

V2S3O14
Space group P4_2/mnm (No. 136), 76 atoms in the conventional cell
Cell: a = 8.868 Å, c = 15.142 Å
V ×8 at 0.7560 0.2440 0.2974; neighbours 6 O at 1.60–2.05 Å
S ×4 at 0.5000 0.0000 0.2500; neighbours 4 O at 1.47 Å
S ×4 at 0.0000 0.0000 0.2412; neighbours 4 O at 1.45–1.48 Å
S ×4 at 0.6736 0.3264 0.5000; neighbours 4 O at 1.42–1.54 Å
O ×8 at 0.7363 0.2637 0.1933; neighbours 1 V at 1.60 Å
O ×8 at 0.7524 0.2476 0.4220; neighbours 1 S at 1.54 Å, 1 V at 1.89 Å
O ×16 at 0.9135 0.3999 0.3086; neighbours 1 S at 1.47 Å, 1 V at 1.97 Å
O ×8 at 0.9076 0.0924 0.3024; neighbours 1 S at 1.48 Å, 1 V at 1.90 Å
O ×8 at 0.5942 0.4058 0.3148; neighbours 1 S at 1.45 Å, 1 V at 2.05 Å
O ×8 at 0.5189 0.2844 0.5000; neighbours 1 S at 1.42 Å
Volume 297.7 Å³ per formula unit, formation energy −1.640 eV/atom

VSO5
Space group Pnma (No. 62), 28 atoms in the conventional cell
Cell: a = 7.341 Å, b = 6.262 Å, c = 7.051 Å
V ×4 at 0.8350 0.2500 0.2663; neighbours 6 O at 1.60–2.24 Å
S ×4 at 0.8770 0.7500 0.3665; neighbours 4 O at 1.46 Å
O ×4 at 0.7147 0.7500 0.4883; neighbours 1 S at 1.47 Å, 1 V at 1.99 Å
O ×4 at 0.0448 0.7500 0.4800; neighbours 1 S at 1.47 Å, 1 V at 2.00 Å
O ×8 at 0.3753 0.5631 0.2584; neighbours 1 S at 1.46 Å, 1 V at 1.99 Å
O ×4 at 0.6260 0.2500 0.3301; neighbours 2 V at 1.60–2.24 Å
Volume 81.0 Å³ per formula unit, formation energy −1.964 eV/atom

VS2O8
Space group P1 (No. 1), 33 atoms in the conventional cell
Cell: a = 8.131 Å, b = 8.149 Å, c = 8.711 Å, α = 90.67 °, β = 117.19 °, γ = 119.55 °
V ×1 at 0.7170 0.3556 0.0645; neighbours 6 O at 1.78–1.97 Å
V ×1 at 0.2976 0.6586 0.9429; neighbours 6 O at 1.80–1.96 Å
V ×1 at 0.7053 0.8486 0.5572; neighbours 6 O at 1.96–2.04 Å
S ×1 at 0.5064 0.4728 0.2444; neighbours 4 O at 1.41–1.52 Å
S ×1 at 0.2137 0.7428 0.2520; neighbours 4 O at 1.41–1.54 Å
S ×1 at 0.7770 0.0352 0.2495; neighbours 4 O at 1.41–1.55 Å
S ×1 at 0.2107 0.9563 0.7412; neighbours 4 O at 1.41–1.55 Å
S ×1 at 0.7978 0.2615 0.7467; neighbours 4 O at 1.41–1.56 Å
S ×1 at 0.4926 0.5314 0.7539; neighbours 4 O at 1.41–1.54 Å
O ×1 at 0.6382 0.5189 0.9286; neighbours 1 S at 1.48 Å, 1 V at 1.94 Å
O ×1 at 0.4127 0.1166 0.9063; neighbours 1 S at 1.47 Å, 1 V at 1.97 Å
O ×1 at 0.3150 0.3331 0.2453; neighbours 1 S at 1.41 Å
O ×1 at 0.8016 0.3045 0.9240; neighbours 1 S at 1.56 Å, 1 V at 1.78 Å
O ×1 at 0.6873 0.6441 0.4072; neighbours 1 S at 1.46 Å, 1 V at 2.01 Å
O ×1 at 0.6143 0.3831 0.2100; neighbours 1 S at 1.50 Å, 1 V at 1.87 Å
O ×1 at 0.9985 0.6062 0.2358; neighbours 1 S at 1.47 Å, 1 V at 1.96 Å
O ×1 at 0.2739 0.9383 0.2590; neighbours 1 S at 1.41 Å
O ×1 at 0.8461 0.2352 0.2329; neighbours 1 S at 1.47 Å, 1 V at 1.96 Å
O ×1 at 0.0282 0.9730 0.7154; neighbours 1 S at 1.47 Å, 1 V at 1.96 Å
O ×1 at 0.2300 0.9393 0.5901; neighbours 1 S at 1.41 Å
O ×1 at 0.6615 0.3089 0.6131; neighbours 1 S at 1.41 Å
O ×1 at 0.3811 0.7227 0.4010; neighbours 1 S at 1.47 Å, 1 V at 1.97 Å
O ×1 at 0.7574 0.0283 0.4099; neighbours 1 S at 1.48 Å, 1 V at 1.98 Å
O ×1 at 0.9006 0.9663 0.2383; neighbours 1 S at 1.41 Å
O ×1 at 0.1584 0.7638 0.7959; neighbours 1 S at 1.55 Å, 1 V at 1.82 Å
O ×1 at 0.7288 0.0562 0.7144; neighbours 1 S at 1.45 Å, 1 V at 2.04 Å
O ×1 at 0.0359 0.3875 0.8017; neighbours 1 S at 1.49 Å, 1 V at 1.96 Å
O ×1 at 0.4050 0.6415 0.8004; neighbours 1 S at 1.54 Å, 1 V at 1.85 Å
O ×1 at 0.3098 0.3475 0.6201; neighbours 1 S at 1.41 Å
O ×1 at 0.1767 0.6410 0.0785; neighbours 1 S at 1.54 Å, 1 V at 1.82 Å
O ×1 at 0.6454 0.6723 0.7042; neighbours 1 S at 1.46 Å, 1 V at 1.97 Å
O ×1 at 0.5320 0.9061 0.0861; neighbours 1 S at 1.55 Å, 1 V at 1.80 Å
O ×1 at 0.4483 0.5549 0.0867; neighbours 1 S at 1.52 Å, 1 V at 1.85 Å
Volume 141.7 Å³ per formula unit, formation energy −1.635 eV/atom

WS2O9
Space group P2_1/c (No. 14), 48 atoms in the conventional cell
Cell: a = 7.411 Å, b = 11.688 Å, c = 8.966 Å, β = 123.68 °
W ×4 at 0.8314 0.6469 0.2510; neighbours 7 O at 1.67–2.19 Å
S ×4 at 0.0447 0.6726 0.0858; neighbours 4 O at 1.40–1.52 Å
S ×4 at 0.6882 0.4741 0.3645; neighbours 4 O at 1.41–1.54 Å
O ×4 at 0.5969 0.6953 0.0747; neighbours 1 W at 1.67 Å
O ×4 at 0.2547 0.6572 0.1260; neighbours 1 S at 1.40 Å
O ×4 at 0.8843 0.7129 0.8990; neighbours 1 S at 1.49 Å, 1 W at 2.01 Å
O ×4 at 0.9385 0.5689 0.1080; neighbours 1 S at 1.52 Å, 1 W at 2.06 Å
O ×4 at 0.0272 0.7505 0.2122; neighbours 1 S at 1.51 Å, 1 W at 2.06 Å
O ×4 at 0.4745 0.4378 0.2936; neighbours 1 S at 1.41 Å
O ×4 at 0.8523 0.4071 0.5175; neighbours 1 S at 1.46 Å, 1 W at 2.19 Å
O ×4 at 0.7293 0.6012 0.4127; neighbours 1 S at 1.53 Å, 1 W at 2.04 Å
O ×4 at 0.7497 0.4794 0.2268; neighbours 1 S at 1.54 Å, 1 W at 2.03 Å
Volume 161.6 Å³ per formula unit, formation energy −1.600 eV/atom

ZnW2SO3
Space group P1 (No. 1), 28 atoms in the conventional cell
Cell: a = 5.465 Å, b = 6.616 Å, c = 11.786 Å, α = 94.96 °, β = 93.04 °, γ = 108.75 °
Zn ×1 at 0.1156 0.8200 0.7613; neighbours 1 O at 1.95 Å, 1 W at 2.50 Å
Zn ×1 at 0.4736 0.5091 0.5030; neighbours 2 W at 2.59–2.62 Å
Zn ×1 at 0.5811 0.7748 0.0314; neighbours 5 O at 1.94–2.32 Å
Zn ×1 at 0.4522 0.2287 0.0016; neighbours 4 O at 1.94–2.00 Å
W ×1 at 0.3721 0.8612 0.5508; neighbours 1 O at 2.22 Å, 5 W at 2.52–2.83 Å, 1 Zn at 2.59 Å
W ×1 at 0.6151 0.1736 0.4476; neighbours 1 O at 2.21 Å, 5 W at 2.52–2.77 Å, 1 Zn at 2.62 Å
W ×1 at 0.9678 0.4284 0.5952; neighbours 3 W at 2.45–2.63 Å, 1 O at 2.48 Å
W ×1 at 0.9857 0.6035 0.4196; neighbours 1 O at 2.23 Å, 4 W at 2.45–2.80 Å
W ×1 at 0.6737 0.8104 0.3582; neighbours 2 O at 2.19–2.24 Å, 4 W at 2.58–2.81 Å
W ×1 at 0.2751 0.2082 0.6455; neighbours 2 O at 2.13–2.61 Å, 4 W at 2.57–2.68 Å
W ×1 at 0.8719 0.8775 0.5883; neighbours 1 O at 2.21 Å, 1 Zn at 2.50 Å, 6 W at 2.57–2.83 Å
W ×1 at 0.0913 0.1252 0.4281; neighbours 1 O at 2.21 Å, 5 W at 2.58–2.77 Å
S ×1 at 0.2597 0.9441 0.2014; neighbours 3 O at 1.49–1.60 Å
S ×1 at 0.7155 0.0632 0.8141; neighbours 3 O at 1.50–1.58 Å
S ×1 at 0.9029 0.5024 0.1464; neighbours 3 O at 1.51–1.57 Å
S ×1 at 0.1248 0.4882 0.8900; neighbours 3 O at 1.53 Å
O ×1 at 0.7563 0.2700 0.1054; neighbours 1 S at 1.51 Å, 1 Zn at 1.94 Å
O ×1 at 0.2256 0.7338 0.9037; neighbours 1 S at 1.53 Å, 2 Zn at 1.95–2.32 Å
O ×1 at 0.3123 0.4599 0.9852; neighbours 1 S at 1.54 Å, 2 Zn at 1.94–2.13 Å
O ×1 at 0.8268 0.6218 0.0535; neighbours 1 S at 1.52 Å, 1 Zn at 1.94 Å
O ×1 at 0.2228 0.0256 0.0902; neighbours 1 S at 1.49 Å, 1 Zn at 1.94 Å
O ×1 at 0.7667 0.9579 0.9166; neighbours 1 S at 1.50 Å, 1 Zn at 1.99 Å
O ×1 at 0.5896 0.8720 0.7168; neighbours 1 S at 1.58 Å, 2 W at 2.21 Å
O ×1 at 0.3582 0.1481 0.2915; neighbours 1 S at 1.57 Å, 2 W at 2.21 Å
O ×1 at 0.7608 0.5602 0.2505; neighbours 1 S at 1.57 Å, 2 W at 2.19–2.23 Å
O ×1 at 0.2234 0.4314 0.7755; neighbours 1 S at 1.54 Å, 2 W at 2.13–2.48 Å
O ×1 at 0.5049 0.8648 0.1910; neighbours 1 S at 1.60 Å, 1 Zn at 2.03 Å, 1 W at 2.24 Å
O ×1 at 0.4746 0.1359 0.8375; neighbours 1 S at 1.57 Å, 1 Zn at 2.00 Å, 1 W at 2.61 Å
Volume 100.1 Å³ per formula unit, formation energy −0.552 eV/atom

Y2S3O12
Space group Pbcn (No. 60), 68 atoms in the conventional cell
Cell: a = 12.695 Å, b = 9.196 Å, c = 9.278 Å
Y ×8 at 0.1183 0.7505 0.9617; neighbours 6 O at 2.21–2.24 Å
S ×4 at 0.0000 0.9656 0.2500; neighbours 4 O at 1.46 Å
S ×8 at 0.3537 0.8956 0.1131; neighbours 4 O at 1.46 Å
O ×8 at 0.4597 0.8408 0.0830; neighbours 1 S at 1.46 Å, 1 Y at 2.22 Å
O ×8 at 0.1762 0.6409 0.7614; neighbours 1 S at 1.47 Å, 1 Y at 2.24 Å
O ×8 at 0.9243 0.0571 0.1726; neighbours 1 S at 1.47 Å, 1 Y at 2.23 Å
O ×8 at 0.3513 0.0537 0.0957; neighbours 1 S at 1.46 Å, 1 Y at 2.23 Å
O ×8 at 0.4427 0.3734 0.1483; neighbours 1 S at 1.46 Å, 1 Y at 2.21 Å
O ×8 at 0.2205 0.3288 0.0119; neighbours 1 S at 1.47 Å, 1 Y at 2.22 Å
Volume 270.8 Å³ per formula unit, formation energy −2.435 eV/atom

Y2S3O12
Space group R-3c (No. 167), 102 atoms in the conventional cell
Cell: a = 9.167 Å, c = 23.578 Å
Y ×12 at 0.3333 0.6667 0.0233; neighbours 6 O at 2.22 Å
S ×18 at 0.2852 0.0000 0.2500; neighbours 4 O at 1.46 Å
O ×36 at 0.2069 0.0264 0.3001; neighbours 1 S at 1.46 Å, 1 Y at 2.23 Å
O ×36 at 0.3635 0.4819 0.0752; neighbours 1 S at 1.46 Å, 1 Y at 2.22 Å
Volume 286.0 Å³ per formula unit, formation energy −2.433 eV/atom

## T2S3O12 (P2_1/c), T = Ti, V, Cr, Mn, Fe, Co, Ni and Cu

| compound | a (Å) | b (Å) | c (Å) | β (°) | volume per formula unit (Å³) | formation energy from the elements (eV/atom) |
| --- | --- | --- | --- | --- | --- | --- |
| Ti2S3O12 | 8.411 | 8.632 | 14.440 | 124.9 | 214.9 | -2.057 |
| V2S3O12 | 8.252 | 8.551 | 14.162 | 125.1 | 204.4 | -1.871 |
| Cr2S3O12 | 8.147 | 8.449 | 13.905 | 124.8 | 196.4 | -1.785 |
| Mn2S3O12 | 8.391 | 8.459 | 13.845 | 125.7 | 199.5 | -1.673 |
| Fe2S3O12 | 8.251 | 8.521 | 14.102 | 125.0 | 203.2 | -1.606 |
| Co2S3O12 | 8.147 | 8.449 | 13.963 | 124.7 | 197.6 | -1.369 |
| Ni2S3O12 | 8.143 | 8.260 | 13.529 | 125.5 | 185.2 | -1.263 |
| Cu2S3O12 | 8.017 | 8.399 | 13.671 | 124.7 | 189.3 | -1.104 |

## J2S3O12 (Pbcn), J = Dy, Ho, Er and Tm

compound	a (Å)	b (Å)	c (Å)	volume per formula unit (Å³)	J–O distance (Å)	formation energy from the elements (eV/atom)
Dy2S3O12	12.712	9.234	9.310	273.2	2.22	-2.407
Ho2S3O12	12.660	9.193	9.272	269.8	2.21	-2.415
Er2S3O12	12.621	9.161	9.241	267.1	2.20	-2.422
Tm2S3O12	12.560	9.131	9.207	264.0	2.19	-2.419

## Average voltages against Na, lowest structures at 0 K (±0.15 V)

| composition without Na | step | Na per unit of it | voltage against Na metal (V) |
| --- | --- | --- | --- |
| Cr2C4SO16 | Na4Cr2C4SO16 to Na6Cr2C4SO16 | 4 to 6 | 2.44 |
| Fe2C4SO16 | Na4Fe2C4SO16 to Na6Fe2C4SO16 | 4 to 6 | 3.31 |
| MnH4S2O10 | MnH4S2O10 to Na2MnH4S2O10 | 0 to 2 | 4.76 |

## X2S3O12 (R-3c), X = Sc, Y and La (±3 kJ/mol per atom)

| compound | a (Å) | c (Å) | energy of formation (kJ/mol) |
| --- | --- | --- | --- |
| Sc2S3O12 | 8.753 | 22.377 | -3883 |
| Y2S3O12 | 9.167 | 23.578 | -3991 |
| La2S3O12 | 9.646 | 24.385 | -3901 |

## Crystal structures (±0.03 eV/atom)

Sm10S14O
Space group I4_1/acd (No. 142), 200 atoms in the conventional cell, origin choice 2
Cell: a = 14.772 Å, c = 19.582 Å
Sm ×16 at 0.3647 0.1147 0.8750
Sm ×32 at 0.1281 0.0278 0.5470
Sm ×32 at 0.8677 0.2433 0.4419
S ×32 at 0.0246 0.6176 0.9963
S ×32 at 0.9616 0.5709 0.8282
S ×32 at 0.3228 0.5942 0.8434
S ×16 at 0.2500 0.6018 0.0000
O ×8 at 0.5000 0.7500 0.8750
Volume 534.1 Å³ per formula unit, formation energy -2.493 eV/atom
Same arrangement of atoms: Pr10S14O, Gd10S14O, La10S14O, Nd10S14O

---

Sm2S3O12
Space group C2/c (No. 15), 68 atoms in the conventional cell
Cell: a = 21.200 Å, b = 6.621 Å, c = 6.801 Å, β = 107.11 °
Sm ×8 at 0.1318 0.8532 0.6313
S ×8 at 0.3163 0.8174 0.8213
S ×4 at 0.0000 0.8306 0.7500
O ×8 at 0.3487 0.6879 0.6987
O ×8 at 0.1789 0.8041 0.9934
O ×8 at 0.1472 0.5054 0.6237
O ×8 at 0.2484 0.8548 0.7037
O ×8 at 0.0564 0.9619 0.8585
O ×8 at 0.0241 0.7109 0.6071
Volume 228.1 Å³ per formula unit, formation energy -2.405 eV/atom

---

Sm2S2O
Space group P2_1/c (No. 14), 20 atoms in the conventional cell
Cell: a = 8.347 Å, b = 7.040 Å, c = 6.915 Å, β = 99.24 °
Sm ×4 at 0.3628 0.9440 0.7492
Sm ×4 at 0.9213 0.8621 0.6871
S ×4 at 0.4212 0.2760 0.9709
S ×4 at 0.8230 0.3582 0.4362
O ×4 at 0.8829 0.9129 0.3514
Volume 100.3 Å³ per formula unit, formation energy -2.914 eV/atom

---

Sm2Ta3S2O8
Space group Pbam (No. 55), 30 atoms in the conventional cell
Cell: a = 9.796 Å, b = 11.451 Å, c = 3.773 Å
Sm ×4 at 0.7176 0.3431 0.0000
Ta ×4 at 0.3650 0.4163 0.5000
Ta ×2 at 0.0000 0.5000 0.5000
S ×4 at 0.0167 0.3514 0.0000
O ×4 at 0.8025 0.4736 0.5000
O ×4 at 0.5582 0.3934 0.5000
O ×4 at 0.7832 0.2277 0.5000
O ×4 at 0.6431 0.5478 0.0000
Volume 211.6 Å³ per formula unit, formation energy -3.048 eV/atom

---

Sn2S3O12
Space group P2_1/c (No. 14), 68 atoms in the conventional cell
Cell: a = 8.841 Å, b = 8.715 Å, c = 14.134 Å, β = 123.29 °
Sn ×4 at 0.6321 0.5401 0.8689
Sn ×4 at 0.8477 0.9787 0.1131
S ×4 at 0.5244 0.2388 0.9967
S ×4 at 0.2337 0.4155 0.6499
S ×4 at 0.9962 0.1387 0.3607
O ×4 at 0.6140 0.8790 0.0788
O ×4 at 0.0853 0.8448 0.5760
O ×4 at 0.9309 0.6021 0.3454
O ×4 at 0.4842 0.7333 0.9050
O ×4 at 0.4999 0.3754 0.9329
O ×4 at 0.3487 0.2855 0.7089
O ×4 at 0.1668 0.4030 0.5270
O ×4 at 0.8729 0.0393 0.2589
O ×4 at 0.7037 0.1706 0.0324
O ×4 at 0.0021 0.2892 0.3091
O ×4 at 0.1769 0.0734 0.4248
O ×4 at 0.3216 0.5612 0.6958
Volume 227.6 Å³ per formula unit, formation energy -1.565 eV/atom

---

SnSO4
Space group Pnma (No. 62), 24 atoms in the conventional cell
Cell: a = 8.717 Å, b = 5.342 Å, c = 7.075 Å
Sn ×4 at 0.2851 0.2500 0.7116
S ×4 at 0.9219 0.2500 0.3259
O ×4 at 0.0755 0.2500 0.4044
O ×4 at 0.7995 0.2500 0.4719
O ×8 at 0.8985 0.4761 0.2066
Volume 82.4 Å³ per formula unit, formation energy -1.572 eV/atom